C4SBr4 polymorphs (computed, from a machine-learned potential, ±7 meV/atom)

a) Pbcm, 197.8 Å³ per formula unit, relative energy 3 meV/atom
   C: 1 to 2 C at 1.37–1.43 Å, 0 to 1 S at 1.72 Å, 1 Br at 1.86 Å
   S: 2 C at 1.72 Å
   Br: 1 C at 1.86 Å

b) Pc, 197.1 Å³ per formula unit, relative energy 0 meV/atom
   C: 1 to 2 C at 1.37–1.43 Å, 0 to 1 S at 1.72 Å, 1 Br at 1.86 Å
   S: 2 C at 1.72 Å
   Br: 1 C at 1.86 Å


C4TeN8Se4Cl2 polymorphs (±12 kJ/mol)

1) P-1, 357.2 Å³ per formula unit, energy above the lowest 181.5 kJ/mol
   Te: 2 N at 2.03 Å, 4 Se at 2.69–3.07 Å
   C: 2 N at 1.18–1.40 Å, 0 to 1 Cl at 1.69 Å, 0 to 1 Se at 2.27 Å
   Se: 1 to 2 N at 1.88–1.93 Å, 0 to 1 C at 2.27 Å, 1 Te at 2.69–3.07 Å
   N: 1 C at 1.18–1.40 Å, 0 to 2 Se at 1.88–1.93 Å, 0 to 1 Te at 2.03 Å
   Cl: 1 C at 1.69 Å
2) P-1, 335.3 Å³ per formula unit, energy above the lowest 0.0 kJ/mol
   Te: 4 Se at 2.82 Å
   C: 2 N at 1.17–1.36 Å, 0 to 1 Cl at 1.69 Å, 0 to 1 Se at 2.31 Å
   Se: 2 N at 1.78–1.98 Å, 0 to 1 C at 2.31 Å, 1 Te at 2.82 Å
   N: 1 C at 1.17–1.36 Å, 0 to 2 Se at 1.78–1.98 Å
   Cl: 1 C at 1.69 Å


C6Sb2N3Br9 polymorphs (±7 meV/atom)

1) P1, 550.8 Å³ per formula unit, relative energy 0 meV/atom
   Sb: 3 Br at 2.50–2.55 Å
   C: 1 N at 1.17–1.36 Å, 0 to 1 C at 1.35 Å, 0 to 1 Br at 1.86–1.88 Å
   Br: 0 to 1 Sb at 2.50–2.55 Å, 0 to 1 C at 1.86–1.88 Å
   N: 2 C at 1.17–1.36 Å

2) P2_1, 507.3 Å³ per formula unit, relative energy 7 meV/atom
   Sb: 3 Br at 2.52–2.79 Å, 0 to 1 C at 2.27 Å
   C: 0 to 1 C at 1.35 Å, 1 N at 1.16–1.37 Å, 0 to 1 Br at 1.86 Å, 0 to 1 Sb at 2.27 Å
   Br: 0 to 1 Sb at 2.52–2.79 Å, 0 to 1 C at 1.86 Å
   N: 2 C at 1.16–1.37 Å


C8H24N2O4S polymorphs (±6 kcal/mol)

A) P4_2/nmc, 298.5 Å³ per formula unit, energy above the lowest 0.0 kcal/mol; a = 7.414 Å, c = 10.862 Å
   H: 1 C at 1.09 Å
   C: 3 H at 1.09 Å, 1 N at 1.49 Å
   S: 4 O at 1.48 Å
   N: 4 C at 1.49 Å
   O: 1 S at 1.48 Å

B) P1, 302.8 Å³ per formula unit, energy above the lowest 0.6 kcal/mol; a = 10.588 Å, b = 10.683 Å, c = 10.709 Å, α = 90.3 °, β = 90.2 °, γ = 90.3 °
   H: 1 C at 1.09 Å
   C: 3 H at 1.09 Å, 1 N at 1.48 Å
   S: 4 O at 1.48 Å
   N: 4 C at 1.48 Å
   O: 1 S at 1.48 Å